Relaxed crystal structures (calculated, ±0.03 eV per atom)

Ba6MgIrNb2Cl2O12
Space group P1 (No. 1), 24 atoms in the conventional cell
Cell: a = 5.869 Å, b = 5.883 Å, c = 15.735 Å, α = 90.06 °, β = 95.81 °, γ = 119.82 °
Ba ×1 at 0.4630 0.7328 0.6252
Ba ×1 at 0.2153 0.6093 0.2274
Ba ×1 at 0.5981 0.2990 0.3604
Ba ×1 at 0.5354 0.2660 0.1043
Ba ×1 at 0.2008 0.6000 0.9846
Ba ×1 at 0.8535 0.4271 0.7619
Mg ×1 at 0.6323 0.8166 0.8239
Nb ×1 at 0.8725 0.9370 0.1861
Nb ×1 at 0.2068 0.1036 0.8248
Ir ×1 at 0.9220 0.9607 0.9884
Cl ×1 at 0.6744 0.3377 0.5680
Cl ×1 at 0.3389 0.6712 0.4266
O ×1 at 0.9901 0.2185 0.0888
O ×1 at 0.7874 0.1469 0.2520
O ×1 at 0.3609 0.4398 0.7727
O ×1 at 0.7648 0.6333 0.2488
O ×1 at 0.2432 0.1077 0.2355
O ×1 at 0.9244 0.7520 0.8831
O ×1 at 0.8632 0.9319 0.7284
O ×1 at 0.9258 0.1730 0.8832
O ×1 at 0.4238 0.2106 0.9247
O ×1 at 0.9736 0.7599 0.0872
O ×1 at 0.3603 0.9201 0.7723
O ×1 at 0.5257 0.7785 0.1166
Volume 468.1 Å³ per formula unit, formation energy -66.42 eV per formula unit

---

Ba6IrNb2Cl2O12
Space group C2/m (No. 12), 46 atoms in the conventional cell
Cell: a = 10.218 Å, b = 5.893 Å, c = 14.858 Å, β = 90.14 °
Ba ×4 at 0.6694 0.0000 0.3659
Ba ×4 at 0.6654 0.0000 0.7911
Ba ×4 at 0.8329 0.5000 0.9278
Nb ×4 at 0.9996 0.0000 0.8129
Ir ×2 at 0.0000 0.0000 0.0000
Cl ×4 at 0.8330 0.5000 0.4200
O ×8 at 0.5769 0.7312 0.9173
O ×4 at 0.6670 0.5000 0.7623
O ×8 at 0.5777 0.7464 0.2443
O ×4 at 0.6528 0.5000 0.0870
Volume 447.3 Å³ per formula unit, formation energy -65.94 eV per formula unit

---

K2BaV2ClO7
Space group Cc (No. 9), 52 atoms in the conventional cell
Cell: a = 5.906 Å, b = 9.974 Å, c = 15.084 Å, β = 90.40 °
K ×4 at 0.4947 0.8565 0.4658
K ×4 at 0.4913 0.1831 0.5486
Ba ×4 at 0.4925 0.8302 0.7362
V ×4 at 0.0205 0.9863 0.8614
V ×4 at 0.4954 0.4863 0.1318
Cl ×4 at 0.4908 0.7891 0.2655
O ×4 at 0.5073 0.5502 0.7509
O ×4 at 0.4549 0.6125 0.9258
O ×4 at 0.5076 0.3331 0.0864
O ×4 at 0.2780 0.9290 0.8869
O ×4 at 0.7468 0.0616 0.1085
O ×4 at 0.7991 0.8623 0.8776
O ×4 at 0.2220 0.0791 0.1046
Volume 222.1 Å³ per formula unit, formation energy -31.54 eV per formula unit